Relaxed crystal structures (calculated, ±1.2 kcal/mol per atom)

### Fe10OF19
Space group P1 (No. 1), 30 atoms in the conventional cell
Cell: a = 4.673 Å, b = 8.013 Å, c = 9.896 Å, α = 73.66 °, β = 89.69 °, γ = 89.80 °
Fe ×1 at 0.5006 0.3003 0.0994; neighbours 6 F at 1.97–2.13 Å
Fe ×1 at 0.4929 0.1004 0.7029; neighbours 6 F at 1.98–2.12 Å
Fe ×1 at 0.4864 0.9012 0.3068; neighbours 1 O at 1.93 Å, 5 F at 2.03–2.16 Å
Fe ×1 at 0.5027 0.7024 0.8993; neighbours 6 F at 2.00–2.09 Å
Fe ×1 at 0.5056 0.4961 0.4970; neighbours 6 F at 1.98–2.09 Å
Fe ×1 at 0.9971 0.5992 0.2017; neighbours 6 F at 1.99–2.10 Å
Fe ×1 at 0.0144 0.1862 0.3983; neighbours 5 F at 1.99–2.22 Å, 1 O at 2.03 Å
Fe ×1 at 0.0207 0.8106 0.5843; neighbours 1 O at 1.80 Å, 5 F at 1.97–2.12 Å
Fe ×1 at 0.9978 0.4070 0.7979; neighbours 6 F at 1.98–2.14 Å
Fe ×1 at 0.9957 0.0002 0.0035; neighbours 6 F at 1.98–2.12 Å
O ×1 at 0.1972 0.9482 0.4312; neighbours 3 Fe at 1.80–2.03 Å
F ×1 at 0.1954 0.7597 0.0206; neighbours 3 Fe at 2.00–2.10 Å
F ×1 at 0.2014 0.5738 0.6155; neighbours 3 Fe at 2.02–2.14 Å
F ×1 at 0.1991 0.3592 0.2189; neighbours 3 Fe at 1.97–2.10 Å
F ×1 at 0.1921 0.1638 0.8211; neighbours 3 Fe at 1.98–2.12 Å
F ×1 at 0.3027 0.0608 0.1186; neighbours 3 Fe at 1.98–2.12 Å
F ×1 at 0.3077 0.6533 0.3191; neighbours 3 Fe at 1.99–2.13 Å
F ×1 at 0.3047 0.4639 0.9155; neighbours 3 Fe at 1.98–2.13 Å
F ×1 at 0.2857 0.8595 0.7246; neighbours 3 Fe at 1.99–2.12 Å
F ×1 at 0.2948 0.2604 0.5242; neighbours 3 Fe at 2.02–2.09 Å
F ×1 at 0.6993 0.1408 0.2784; neighbours 3 Fe at 1.99–2.11 Å
F ×1 at 0.7091 0.7321 0.4835; neighbours 3 Fe at 1.97–2.16 Å
F ×1 at 0.6973 0.3420 0.6806; neighbours 3 Fe at 1.99–2.12 Å
F ×1 at 0.6925 0.9426 0.8829; neighbours 3 Fe at 2.00–2.09 Å
F ×1 at 0.7020 0.5413 0.0766; neighbours 3 Fe at 2.00–2.11 Å
F ×1 at 0.8074 0.4304 0.3804; neighbours 3 Fe at 1.98–2.14 Å
F ×1 at 0.7931 0.0240 0.5890; neighbours 3 Fe at 1.99–2.22 Å
F ×1 at 0.7952 0.8390 0.1838; neighbours 3 Fe at 2.03–2.10 Å
F ×1 at 0.8026 0.2445 0.9776; neighbours 3 Fe at 1.98–2.10 Å
F ×1 at 0.8069 0.6570 0.7667; neighbours 3 Fe at 2.03–2.13 Å
Volume 355.6 Å³ per formula unit, formation energy -1671 kcal/mol

### Mg2Ta4P6S3O36
Space group P3c1 (No. 158), 102 atoms in the conventional cell
Cell: a = 8.590 Å, c = 22.056 Å
Mg ×2 at 0.0000 0.0000 0.3623; neighbours 6 O at 1.96–2.07 Å
Mg ×2 at 0.6667 0.3333 0.6915; neighbours 6 O at 2.00–2.08 Å
Ta ×2 at 0.0000 0.0000 0.6419; neighbours 6 O at 1.90–2.02 Å
Ta ×2 at 0.6667 0.3333 0.9774; neighbours 6 O at 1.94–1.98 Å
Ta ×2 at 0.3333 0.6667 0.0200; neighbours 6 O at 1.93–1.96 Å
Ta ×2 at 0.3333 0.6667 0.3085; neighbours 6 O at 1.92–2.01 Å
P ×6 at 0.9458 0.3362 0.5863; neighbours 4 O at 1.47–1.56 Å
P ×6 at 0.6199 0.6612 0.9144; neighbours 4 O at 1.46–1.57 Å
S ×6 at 0.2855 0.9993 0.2524; neighbours 4 O at 1.43–1.51 Å
O ×6 at 0.1855 0.9897 0.3052; neighbours 1 S at 1.43 Å, 1 Mg at 2.07 Å
O ×6 at 0.7999 0.9749 0.6966; neighbours 1 S at 1.50 Å, 1 Ta at 2.02 Å
O ×6 at 0.8798 0.3781 0.6419; neighbours 1 P at 1.47 Å, 1 Mg at 2.00 Å
O ×6 at 0.4619 0.2796 0.0317; neighbours 1 P at 1.54 Å, 1 Ta at 1.98 Å
O ×6 at 0.5322 0.7074 0.9666; neighbours 1 P at 1.53 Å, 1 Ta at 1.96 Å
O ×6 at 0.1338 0.6347 0.3571; neighbours 1 P at 1.57 Å, 1 Ta at 1.92 Å
O ×6 at 0.9868 0.7961 0.4064; neighbours 1 P at 1.46 Å, 1 Mg at 1.96 Å
O ×6 at 0.9808 0.1759 0.5958; neighbours 1 P at 1.56 Å, 1 Ta at 1.90 Å
O ×6 at 0.7039 0.1601 0.7479; neighbours 1 S at 1.43 Å, 1 Mg at 2.08 Å
O ×6 at 0.5945 0.4733 0.9283; neighbours 1 P at 1.55 Å, 1 Ta at 1.94 Å
O ×6 at 0.3675 0.4962 0.0672; neighbours 1 P at 1.54 Å, 1 Ta at 1.93 Å
O ×6 at 0.3105 0.8374 0.2516; neighbours 1 S at 1.51 Å, 1 Ta at 2.01 Å
Volume 704.8 Å³ per formula unit, formation energy -2966 kcal/mol

### CoAlF5
Space group Immm (No. 71), 14 atoms in the conventional cell
Cell: a = 3.514 Å, b = 6.130 Å, c = 7.408 Å
Al ×2 at 0.0000 0.0000 0.5000; neighbours 6 F at 1.76–1.82 Å
Co ×2 at 0.5000 0.5000 0.5000; neighbours 6 F at 1.93–2.16 Å
F ×4 at 0.0000 0.2964 0.5000; neighbours 1 Al at 1.82 Å, 2 Co at 2.16 Å
F ×4 at 0.0000 0.0000 0.2603; neighbours 1 Al at 1.78 Å, 1 Co at 1.93 Å
F ×2 at 0.5000 0.0000 0.5000; neighbours 2 Al at 1.76 Å
Volume 79.8 Å³ per formula unit, formation energy -517 kcal/mol

### CeCO3F
Space group P-62c (No. 190), 36 atoms in the conventional cell
Cell: a = 7.068 Å, c = 9.701 Å
Ce ×6 at 0.3400 0.0000 0.0000; neighbours 3 F at 2.39 Å, 8 O at 2.53–3.06 Å
C ×6 at 0.7075 0.0290 0.7500; neighbours 3 O at 1.28 Å
O ×6 at 0.2063 0.8920 0.2500; neighbours 1 C at 1.28 Å, 2 Ce at 2.58 Å
O ×12 at 0.3841 0.3253 0.1350; neighbours 1 C at 1.28 Å, 3 Ce at 2.53–3.06 Å
F ×4 at 0.3333 0.6667 0.0539; neighbours 3 Ce at 2.39 Å
F ×2 at 0.0000 0.0000 0.0000; neighbours 3 Ce at 2.40 Å
Volume 69.9 Å³ per formula unit, formation energy -413 kcal/mol

### Li9Co5Mn2O16
Space group P-1 (No. 2), 32 atoms in the conventional cell
Cell: a = 5.603 Å, b = 5.658 Å, c = 9.888 Å, α = 74.71 °, β = 73.61 °, γ = 60.68 °
Li ×2 at 0.7607 0.2745 0.7275; neighbours 6 O at 1.95–2.38 Å
Li ×2 at 0.7634 0.7226 0.2713; neighbours 6 O at 1.96–2.38 Å
Li ×2 at 0.2481 0.7680 0.7327; neighbours 6 O at 1.91–2.32 Å
Li ×2 at 0.2409 0.2483 0.2650; neighbours 6 O at 2.01–2.18 Å
Li ×1 at 0.0000 0.5000 0.5000; neighbours 6 O at 1.99–2.03 Å
Mn ×1 at 0.0000 0.0000 0.0000; neighbours 6 O at 1.91–2.12 Å
Mn ×1 at 0.5000 0.5000 0.0000; neighbours 6 O at 1.89–1.91 Å
Co ×1 at 0.5000 0.0000 0.5000; neighbours 6 O at 1.91 Å
Co ×1 at 0.0000 0.5000 0.0000; neighbours 6 O at 1.92 Å
Co ×1 at 0.0000 0.0000 0.5000; neighbours 6 O at 1.91 Å
Co ×1 at 0.5000 0.0000 0.0000; neighbours 6 O at 1.92 Å
Co ×1 at 0.5000 0.5000 0.5000; neighbours 6 O at 1.88–1.93 Å
O ×2 at 0.8721 0.8624 0.8933; neighbours 1 Mn at 1.91 Å, 2 Co at 1.92 Å, 3 Li at 2.17–2.38 Å
O ×2 at 0.8619 0.3591 0.3899; neighbours 2 Co at 1.89–1.92 Å, 4 Li at 1.92–2.01 Å
O ×2 at 0.3727 0.3634 0.8922; neighbours 1 Mn at 1.91 Å, 2 Co at 1.92 Å, 3 Li at 2.22–2.32 Å
O ×2 at 0.3723 0.8637 0.3909; neighbours 3 Co at 1.92 Å, 3 Li at 2.02–2.08 Å
O ×2 at 0.8549 0.4007 0.8810; neighbours 2 Mn at 1.89–2.12 Å, 1 Co at 1.92 Å, 3 Li at 2.05–2.15 Å
O ×2 at 0.8652 0.8825 0.3858; neighbours 4 Li at 1.91–2.03 Å, 2 Co at 1.91 Å
O ×2 at 0.3745 0.8599 0.8915; neighbours 2 Mn at 1.91–1.93 Å, 1 Co at 1.92 Å, 3 Li at 2.16–2.38 Å
O ×2 at 0.3904 0.3582 0.3897; neighbours 2 Co at 1.88–1.91 Å, 4 Li at 1.93–2.03 Å
Volume 259.3 Å³ per formula unit, formation energy -1368 kcal/mol

### Ca2TlPb
Space group Fm-3m (No. 225), 16 atoms in the conventional cell
Cell: a = 7.719 Å
Ca ×8 at 0.7500 0.2500 0.2500; neighbours 4 Tl at 3.34 Å, 4 Pb at 3.34 Å, 6 Ca at 3.86 Å
Tl ×4 at 0.0000 0.5000 0.5000; neighbours 8 Ca at 3.34 Å
Pb ×4 at 0.5000 0.0000 0.0000; neighbours 8 Ca at 3.34 Å
Volume 115.0 Å³ per formula unit, formation energy -53 kcal/mol

### MgTi3
Space group P6_3/mmc (No. 194), 8 atoms in the conventional cell
Cell: a = 5.925 Å, c = 4.775 Å
Mg ×2 at 0.3333 0.6667 0.7500; neighbours 12 Ti at 2.94–2.96 Å
Ti ×6 at 0.3332 0.1666 0.7500; neighbours 8 Ti at 2.94–2.96 Å, 4 Mg at 2.94–2.96 Å
Volume 72.6 Å³ per formula unit, formation energy 14 kcal/mol

### CeAg2Cd
Space group Fm-3m (No. 225), 16 atoms in the conventional cell
Cell: a = 7.092 Å
Ce ×4 at 0.5000 0.0000 0.0000; neighbours 8 Ag at 3.07 Å, 6 Cd at 3.55 Å, 12 Ce at 5.01 Å
Cd ×4 at 0.5000 0.0000 0.5000; neighbours 8 Ag at 3.07 Å, 6 Ce at 3.55 Å
Ag ×8 at 0.7500 0.7500 0.2500; neighbours 4 Cd at 3.07 Å, 4 Ce at 3.07 Å, 6 Ag at 3.55 Å
Volume 89.2 Å³ per formula unit, formation energy -23 kcal/mol